## Relaxed crystal structures (computed, ±0.05 eV/atom)

Mg14CdSi
Space group P-6m2 (No. 187), 16 atoms in the conventional cell
Cell: a = 6.269 Å, c = 10.147 Å
Mg ×3; neighbours 10 Mg at 3.08–3.17 Å, 2 Si at 3.13 Å
Mg ×3; neighbours 10 Mg at 3.12–3.17 Å, 2 Cd at 3.13 Å
Mg ×6; neighbours 1 Si at 3.06 Å, 10 Mg at 3.08–3.17 Å, 1 Cd at 3.15 Å
Mg ×2; neighbours 12 Mg at 3.10–3.14 Å
Cd ×1; neighbours 12 Mg at 3.13 Å
Si ×1; neighbours 12 Mg at 3.06–3.13 Å
Volume 345.4 Å³ per formula unit, formation energy 0.015 eV/atom

---

Mg14CdSi
Space group Amm2 (No. 38), 32 atoms in the conventional cell
Cell: a = 10.091 Å, b = 6.386 Å, c = 10.786 Å
Mg ×2; neighbours 12 Mg at 3.12–3.21 Å
Mg ×2; neighbours 12 Mg at 3.10–3.23 Å
Mg ×4; neighbours 1 Si at 3.02 Å, 8 Mg at 3.06–3.21 Å, 2 Cd at 3.06–3.21 Å
Mg ×4; neighbours 12 Mg at 3.10–3.23 Å
Mg ×8; neighbours 1 Si at 3.00 Å, 1 Cd at 3.01 Å, 10 Mg at 3.06–3.24 Å
Mg ×4; neighbours 1 Si at 3.04 Å, 11 Mg at 3.06–3.19 Å
Mg ×4; neighbours 11 Mg at 3.09–3.19 Å, 1 Cd at 3.10 Å
Cd ×2; neighbours 10 Mg at 3.01–3.21 Å
Si ×2; neighbours 8 Mg at 3.00–3.04 Å
Volume 347.6 Å³ per formula unit, formation energy 0.023 eV/atom

---

Mg6CdSi
Space group Amm2 (No. 38), 16 atoms in the conventional cell
Cell: a = 4.924 Å, b = 6.463 Å, c = 10.396 Å
Mg ×4; neighbours 2 Si at 3.02–3.10 Å, 2 Cd at 3.05–3.07 Å, 8 Mg at 3.05–3.24 Å
Mg ×4; neighbours 8 Mg at 3.01–3.30 Å, 2 Si at 3.04 Å, 2 Cd at 3.06 Å
Mg ×2; neighbours 10 Mg at 3.01–3.23 Å, 2 Si at 3.02 Å
Mg ×2; neighbours 10 Mg at 3.03–3.23 Å, 2 Cd at 3.04 Å
Cd ×2; neighbours 10 Mg at 3.04–3.07 Å
Si ×2; neighbours 10 Mg at 3.02–3.10 Å
Volume 165.4 Å³ per formula unit, formation energy 0.040 eV/atom

---

MgSmCd2
Space group Fm-3m (No. 225), 16 atoms in the conventional cell
Cell: a = 7.196 Å
Sm ×4; neighbours 8 Cd at 3.12 Å, 6 Mg at 3.60 Å
Mg ×4; neighbours 8 Cd at 3.12 Å, 6 Sm at 3.60 Å
Cd ×8; neighbours 4 Sm at 3.12 Å, 4 Mg at 3.12 Å, 6 Cd at 3.60 Å
Volume 93.1 Å³ per formula unit, formation energy -0.333 eV/atom

---

MgSm2Cd
Space group Fm-3m (No. 225), 16 atoms in the conventional cell
Cell: a = 7.582 Å
Sm ×8; neighbours 4 Cd at 3.28 Å, 4 Mg at 3.28 Å, 6 Sm at 3.79 Å
Mg ×4; neighbours 8 Sm at 3.28 Å
Cd ×4; neighbours 8 Sm at 3.28 Å
Volume 109.0 Å³ per formula unit, formation energy -0.230 eV/atom

---

Mg6CdSn
Space group Amm2 (No. 38), 16 atoms in the conventional cell
Cell: a = 5.205 Å, b = 6.224 Å, c = 10.987 Å
Mg ×4; neighbours 8 Mg at 3.08–3.26 Å, 2 Cd at 3.09 Å, 2 Sn at 3.14–3.17 Å
Mg ×2; neighbours 2 Sn at 3.11 Å, 10 Mg at 3.11–3.20 Å
Mg ×4; neighbours 2 Cd at 3.03–3.29 Å, 8 Mg at 3.10–3.26 Å, 2 Sn at 3.12 Å
Mg ×2; neighbours 10 Mg at 3.12–3.20 Å, 2 Cd at 3.12 Å
Cd ×2; neighbours 10 Mg at 3.03–3.29 Å, 2 Sn at 3.38 Å
Sn ×2; neighbours 10 Mg at 3.11–3.17 Å, 2 Cd at 3.38 Å
Volume 178.0 Å³ per formula unit, formation energy -0.059 eV/atom